# Lowest-energy products of mixtures of solids, 0 K (calculated)

CaCl2 + Mo: no products of lower energy found
Np2Se5 + MoSe2: no products of lower energy found
GdCl3 + SrCl2: no products of lower energy found
PbO + La2O3: no products of lower energy found
Sc2O3 + Mo: no products of lower energy found
VCl5 + IrCl3: no products of lower energy found
Nb2O5 + Sc2O3 -> 2 ScNbO4   -20 ± 5 kcal/mol
SbF3 + XeF4 -> XeSbF7   -85 ± 1.5 kcal/mol
Hg2I2 + SmI3: no products of lower energy found
TcF4 + TlF: no products of lower energy found


AcN + ErN: no products of lower energy found
ZnSe + SnSe: no products of lower energy found
DyBr3 + SnBr4: no products of lower energy found


PbO + CaO: no products of lower energy found
TaF5 + SiF4: no products of lower energy found
ScI3 + Co: no products of lower energy found
V2O5 + Rb2O → 2 RbVO3   -113 ± 4 kcal/mol
ReO2 + TiO2: no products of lower energy found
OsSe2 + 4 Cs → Os + 2 Cs2Se   -158 ± 6 kcal/mol
CaI2 + 2 Cs → Ca + 2 CsI   -38 ± 2 kcal/mol
CsBr + Ce: no products of lower energy found
Tl2Te3 + 3 Ca → 2 Tl + 3 CaTe   -243 ± 7 kcal/mol
CoI2 + BeI2: no products of lower energy found